## Relaxed crystal structures (computed, ±5 kJ/mol per atom)

### Na2Al3NbSi2S4O24
Space group P1 (No. 1), 108 atoms in the conventional cell
Cell: a = 8.318 Å, b = 8.321 Å, c = 21.848 Å, α = 89.73 °, β = 88.90 °, γ = 60.05 °
Na: neighbours 5 to 7 O at 2.20–3.04 Å
Nb: neighbours 6 O at 1.79–2.22 Å
Al: neighbours 5 to 6 O at 1.72–2.24 Å
Si: neighbours 4 O at 1.57–1.74 Å
S: neighbours 4 O at 1.43–1.53 Å
O: neighbours 0 to 1 S at 1.43–1.53 Å, 0 to 1 Al at 1.72–2.24 Å, 0 to 1 Si at 1.57–1.74 Å, 0 to 1 Na at 2.20–3.04 Å, 0 to 1 Nb at 1.79–2.22 Å
Volume 436.7 Å³ per formula unit, formation energy -8335 kJ/mol

### MgMn4O4F4
Space group P1 (No. 1), 13 atoms in the conventional cell
Cell: a = 5.144 Å, b = 5.359 Å, c = 6.122 Å, α = 88.67 °, β = 70.26 °, γ = 84.10 °
Mg ×1; neighbours 3 O at 1.96–2.18 Å, 3 F at 1.96–2.03 Å
Mn ×1; neighbours 3 O at 1.95–2.25 Å, 3 F at 2.16–2.45 Å
Mn ×1; neighbours 4 O at 1.81–1.97 Å, 2 F at 2.31–2.48 Å
Mn ×1; neighbours 2 O at 2.02 Å, 2 F at 2.05–2.10 Å
Mn ×1; neighbours 3 O at 1.86–2.08 Å, 3 F at 1.92–2.19 Å
O ×1; neighbours 2 Mn at 1.81–1.95 Å, 1 Mg at 1.96 Å
O ×1; neighbours 3 Mn at 1.89–2.08 Å, 1 Mg at 2.09 Å
O ×1; neighbours 4 Mn at 1.86–2.25 Å
O ×1; neighbours 3 Mn at 1.89–2.02 Å, 1 Mg at 2.18 Å
F ×1; neighbours 1 Mg at 1.96 Å, 2 Mn at 2.05–2.45 Å
F ×1; neighbours 1 Mg at 2.00 Å, 3 Mn at 2.19–2.31 Å
F ×1; neighbours 3 Mn at 1.99–2.16 Å
F ×1; neighbours 2 Mn at 1.92–2.48 Å, 1 Mg at 2.03 Å
Volume 158.0 Å³ per formula unit, formation energy -3209 kJ/mol

### Mg5H2O6
Space group P-3m1 (No. 164), 13 atoms in the conventional cell
Cell: a = 2.996 Å, c = 14.577 Å
Mg ×2; neighbours 6 O at 2.03–2.11 Å
Mg ×2; neighbours 6 O at 2.11 Å
Mg ×1; neighbours 6 O at 2.11 Å
H ×2; neighbours 1 O at 0.95 Å
O ×2; neighbours 6 Mg at 2.11 Å
O ×2; neighbours 6 Mg at 2.11 Å
O ×2; neighbours 1 H at 0.95 Å, 3 Mg at 2.03 Å
Volume 113.3 Å³ per formula unit, formation energy -3346 kJ/mol

### CsK2InF6
Space group R-3 (No. 148), 30 atoms in the conventional cell
Cell: a = 6.680 Å, c = 15.602 Å
Cs ×3; neighbours 6 F at 2.92 Å
K ×6; neighbours 6 F at 2.58–2.77 Å
In ×3; neighbours 6 F at 2.07 Å
F ×18; neighbours 1 In at 2.07 Å, 2 K at 2.58–2.77 Å, 1 Cs at 2.92 Å
Volume 201.0 Å³ per formula unit, formation energy -2844 kJ/mol

### Mg14HfV
Space group P-6m2 (No. 187), 16 atoms in the conventional cell
Cell: a = 6.338 Å, c = 10.034 Å
Hf ×1; neighbours 12 Mg at 3.10–3.17 Å
Mg ×3; neighbours 10 Mg at 3.10–3.18 Å, 2 V at 3.17 Å
Mg ×3; neighbours 10 Mg at 3.08–3.24 Å, 2 Hf at 3.17 Å
Mg ×6; neighbours 1 V at 3.04 Å, 10 Mg at 3.07–3.27 Å, 1 Hf at 3.10 Å
Mg ×2; neighbours 12 Mg at 3.08–3.17 Å
V ×1; neighbours 12 Mg at 3.04–3.17 Å
Volume 349.1 Å³ per formula unit, formation energy 194 kJ/mol
Same arrangement of atoms: BaMg14W, Mg14TiCo, Mg14MnZn, Mg14YFe

### Na3YTi3Si3S3O24
Space group P1 (No. 1), 111 atoms in the conventional cell
Cell: a = 8.679 Å, b = 8.748 Å, c = 22.113 Å, α = 89.57 °, β = 89.71 °, γ = 60.33 °
Na: neighbours 5 to 8 O at 2.24–3.04 Å
Y: neighbours 6 O at 2.09–2.44 Å
Ti: neighbours 6 O at 1.75–2.31 Å
Si: neighbours 4 O at 1.57–1.68 Å
S: neighbours 4 O at 1.44–1.50 Å
O: neighbours 0 to 1 S at 1.44–1.50 Å, 0 to 1 Y at 2.09–2.44 Å, 0 to 1 Si at 1.57–1.68 Å, 0 to 2 Na at 2.24–3.04 Å, 0 to 1 Ti at 1.75–2.31 Å
Volume 486.2 Å³ per formula unit, formation energy -9330 kJ/mol